# Relaxed crystal structures (computed, from a machine-learned potential, ±3 kJ/mol per atom)

Er2S3O12
Space group Pbcn (No. 60), 68 atoms in the conventional cell
Cell: a = 12.621 Å, b = 9.161 Å, c = 9.241 Å
Er ×8 at 0.8811 0.2505 0.4610; neighbours 6 O at 2.20–2.23 Å
S ×8 at 0.1465 0.1038 0.3869; neighbours 4 O at 1.46 Å
S ×4 at 0.0000 0.5349 0.2500; neighbours 4 O at 1.46 Å
O ×8 at 0.0573 0.6273 0.3523; neighbours 1 S at 1.46 Å, 1 Er at 2.20 Å
O ×8 at 0.9236 0.4431 0.3273; neighbours 1 S at 1.47 Å, 1 Er at 2.22 Å
O ×8 at 0.9608 0.8425 0.5846; neighbours 1 S at 1.46 Å, 1 Er at 2.21 Å
O ×8 at 0.8221 0.8585 0.7611; neighbours 1 S at 1.47 Å, 1 Er at 2.23 Å
O ×8 at 0.3505 0.4449 0.4034; neighbours 1 S at 1.46 Å, 1 Er at 2.22 Å
O ×8 at 0.2804 0.6710 0.4905; neighbours 1 S at 1.47 Å, 1 Er at 2.21 Å
Volume 267.1 Å³ per formula unit, formation energy -3973 kJ/mol

---

Er4Si2S3O7
Space group I4_1/amd (No. 141), 128 atoms in the conventional cell, origin choice 2
Cell: a = 11.566 Å, c = 13.487 Å
Er ×16 at 0.6717 0.4217 0.6250; neighbours 6 O at 2.34–2.50 Å, 3 S at 2.81–2.84 Å
Er ×16 at 0.2639 0.7500 0.9086; neighbours 4 O at 2.26–3.15 Å, 5 S at 2.74–3.31 Å
Si ×16 at 0.1253 0.2500 0.6536; neighbours 4 O at 1.62–1.63 Å
S ×4 at 0.5000 0.7500 0.3750; neighbours 4 Er at 2.81 Å
S ×4 at 0.0000 0.7500 0.6250; neighbours 4 Er at 2.77 Å
S ×16 at 0.8532 0.0000 0.5000; neighbours 6 Er at 2.74–3.31 Å
O ×8 at 0.0000 0.2500 0.1496; neighbours 2 Si at 1.62 Å, 2 Er at 3.15 Å
O ×16 at 0.2664 0.7500 0.0758; neighbours 1 Si at 1.63 Å, 3 Er at 2.26–2.36 Å
O ×32 at 0.6412 0.1266 0.7914; neighbours 1 Si at 1.62 Å, 3 Er at 2.34–2.50 Å
Volume 225.5 Å³ per formula unit, formation energy -5009 kJ/mol

---

Er2SiSO4
Space group Cmce (No. 64), 64 atoms in the conventional cell
Cell: a = 10.632 Å, b = 12.259 Å, c = 6.828 Å
Er ×8 at 0.0000 0.8278 0.5234; neighbours 6 O at 2.36–2.54 Å, 2 S at 2.72–2.75 Å
Er ×8 at 0.2500 0.9388 0.2500; neighbours 6 O at 2.23–2.51 Å, 2 S at 2.73 Å
Si ×8 at 0.2500 0.1860 0.2500; neighbours 4 O at 1.62 Å
S ×8 at 0.0000 0.0090 0.7537; neighbours 4 Er at 2.72–2.75 Å
O ×16 at 0.1271 0.2360 0.7362; neighbours 1 Si at 1.62 Å, 3 Er at 2.36–2.51 Å
O ×16 at 0.2248 0.8936 0.5646; neighbours 1 Si at 1.62 Å, 3 Er at 2.23–2.54 Å
Volume 111.2 Å³ per formula unit, formation energy -2644 kJ/mol

---

TlErS2O9
Space group P2_1/c (No. 14), 52 atoms in the conventional cell
Cell: a = 9.758 Å, b = 8.863 Å, c = 10.222 Å, β = 118.40 °
Er ×4 at 0.7532 0.6431 0.0058; neighbours 9 O at 2.29–2.67 Å
Tl ×4 at 0.2559 0.7390 0.2610; neighbours 8 O at 2.74–3.11 Å
S ×4 at 0.5577 0.8590 0.6622; neighbours 4 O at 1.47 Å
S ×4 at 0.9515 0.8426 0.3527; neighbours 4 O at 1.47–1.48 Å
O ×4 at 0.0359 0.2547 0.0188; neighbours 1 S at 1.48 Å, 1 Er at 2.37 Å, 1 Tl at 2.92 Å
O ×4 at 0.5791 0.7699 0.7916; neighbours 1 S at 1.47 Å, 1 Er at 2.32 Å, 1 Tl at 3.02 Å
O ×4 at 0.9359 0.7427 0.2321; neighbours 1 S at 1.47 Å, 1 Er at 2.32 Å, 1 Tl at 2.99 Å
O ×4 at 0.8113 0.5632 0.8066; neighbours 1 S at 1.48 Å, 1 Er at 2.46 Å, 1 Tl at 2.77 Å
O ×4 at 0.7500 0.9442 0.0142; neighbours 1 Er at 2.67 Å
O ×4 at 0.5459 0.7601 0.5403; neighbours 1 S at 1.48 Å, 1 Er at 2.37 Å, 1 Tl at 2.92 Å
O ×4 at 0.6937 0.9559 0.6980; neighbours 1 S at 1.47 Å, 1 Er at 2.46 Å, 1 Tl at 2.74 Å
O ×4 at 0.4147 0.9478 0.6134; neighbours 1 S at 1.47 Å, 1 Er at 2.30 Å, 1 Tl at 3.11 Å
O ×4 at 0.9084 0.4348 0.1031; neighbours 1 S at 1.47 Å, 1 Er at 2.29 Å, 1 Tl at 3.10 Å
Volume 194.4 Å³ per formula unit, formation energy -2240 kJ/mol

ErSbO4
Space group P2_1/c (No. 14), 24 atoms in the conventional cell
Cell: a = 7.504 Å, b = 5.300 Å, c = 7.422 Å, β = 98.60 °
Er ×4 at 0.6472 0.2750 0.3899
Sb ×4 at 0.1632 0.2306 0.8073
O ×4 at 0.9322 0.0947 0.3081
O ×4 at 0.8318 0.6193 0.4388
O ×4 at 0.3866 0.0226 0.8264
O ×4 at 0.6776 0.4896 0.1199
Volume 73.0 Å³ per formula unit, formation energy -1578 kJ/mol

Er3Sb5O12
Space group I-43m (No. 217), 80 atoms in the conventional cell
Cell: a = 10.676 Å
Er ×12 at 0.0000 0.5000 0.2500
Sb ×8 at 0.2413 0.7587 0.7587
Sb ×12 at 0.5000 0.7814 0.5000
O ×24 at 0.8604 0.3403 0.1396
O ×24 at 0.8996 0.1004 0.6037
Volume 304.2 Å³ per formula unit, formation energy -4820 kJ/mol

Er2Sb2O7
Space group P3_1 (No. 144), 66 atoms in the conventional cell
Cell: a = 7.426 Å, c = 18.234 Å
Er ×3 at 0.3393 0.4869 0.6674
Er ×3 at 0.2673 0.4793 0.1653
Er ×3 at 0.5286 0.3609 0.0135
Er ×3 at 0.8243 0.9843 0.6611
Sb ×3 at 0.2906 0.9854 0.1666
Sb ×3 at 0.3023 0.9411 0.6509
Sb ×3 at 0.5106 0.3121 0.5056
Sb ×3 at 0.7993 0.9947 0.1651
O ×3 at 0.3536 0.5189 0.2810
O ×3 at 0.3778 0.5005 0.8090
O ×3 at 0.4279 0.2822 0.4026
O ×3 at 0.4025 0.1205 0.8107
O ×3 at 0.6765 0.6642 0.9421
O ×3 at 0.5685 0.3066 0.6080
O ×3 at 0.5007 0.3096 0.1438
O ×3 at 0.4765 0.8167 0.3823
O ×3 at 0.5408 0.9041 0.8736
O ×3 at 0.7297 0.9849 0.2708
O ×3 at 0.9784 0.2680 0.8606
O ×3 at 0.6700 0.6563 0.6904
O ×3 at 0.8351 0.9534 0.0614
O ×3 at 0.8573 0.9497 0.5353
Volume 145.1 Å³ per formula unit, formation energy -2840 kJ/mol

Er3SbO7
Space group Cmcm (No. 63), 44 atoms in the conventional cell
Cell: a = 7.342 Å, b = 10.392 Å, c = 7.401 Å
Er ×8 at 0.2340 0.2340 0.2500
Er ×4 at 0.5000 0.0000 0.0000
Sb ×4 at 0.0000 0.0000 0.0000
O ×4 at 0.5000 0.8630 0.2500
O ×4 at 0.5000 0.5687 0.2500
O ×16 at 0.8025 0.8752 0.0298
O ×4 at 0.5000 0.1300 0.2500
Volume 141.2 Å³ per formula unit, formation energy -3535 kJ/mol

Er2Sc2O5
Space group P4/mmm (No. 123), 9 atoms in the conventional cell
Cell: a = 3.992 Å, c = 7.554 Å
Er ×1 at 0.0000 0.0000 0.0000
Er ×1 at 0.0000 0.0000 0.5000
Sc ×2 at 0.5000 0.5000 0.2330
O ×4 at 0.5000 0.0000 0.1950
O ×1 at 0.5000 0.5000 0.5000
Volume 120.4 Å³ per formula unit, formation energy -2848 kJ/mol

Er2Se3O9
Space group P-1 (No. 2), 28 atoms in the conventional cell
Cell: a = 6.964 Å, b = 7.966 Å, c = 8.864 Å, α = 71.40 °, β = 70.25 °, γ = 66.24 °
Er ×2 at 0.3329 0.7301 0.5885
Er ×2 at 0.7418 0.7367 0.7982
Se ×2 at 0.4289 0.7758 0.1964
Se ×2 at 0.1472 0.7519 0.9653
Se ×2 at 0.8866 0.7590 0.4117
O ×2 at 0.6527 0.7950 0.0537
O ×2 at 0.3592 0.9415 0.3070
O ×2 at 0.5158 0.5932 0.3493
O ×2 at 0.1730 0.5666 0.1200
O ×2 at 0.4057 0.7161 0.8490
O ×2 at 0.3448 0.2466 0.4403
O ×2 at 0.9659 0.2985 0.4477
O ×2 at 0.1492 0.0140 0.6568
O ×2 at 0.9318 0.3085 0.1661
Volume 207.0 Å³ per formula unit, formation energy -2894 kJ/mol

Er2SiSeO4
Space group Pbcm (No. 57), 32 atoms in the conventional cell
Cell: a = 5.957 Å, b = 6.874 Å, c = 10.674 Å
Er ×4 at 0.6078 0.7500 0.0000
Er ×4 at 0.8668 0.0279 0.2500
Si ×4 at 0.1123 0.7500 0.5000
Se ×4 at 0.5749 0.3717 0.2500
O ×8 at 0.2761 0.9321 0.5318
O ×8 at 0.0552 0.2409 0.6212
Volume 109.3 Å³ per formula unit, formation energy -2608 kJ/mol

Y3ErTi4Si2O18
Space group P2_1 (No. 4), 56 atoms in the conventional cell
Cell: a = 4.841 Å, b = 11.097 Å, c = 12.251 Å, β = 95.59 °
Y ×2 at 0.8017 0.3583 0.9311
Y ×2 at 0.7640 0.6384 0.4220
Y ×2 at 0.7360 0.3616 0.5777
Er ×2 at 0.6967 0.6418 0.0690
Ti ×2 at 0.5511 0.8370 0.8500
Ti ×2 at 0.9492 0.1632 0.1496
Ti ×2 at 0.9147 0.8360 0.6396
Ti ×2 at 0.5854 0.1637 0.3604
Si ×2 at 0.1784 0.5944 0.2472
Si ×2 at 0.3221 0.4055 0.7525
O ×2 at 0.7440 0.8405 0.1340
O ×2 at 0.7524 0.1588 0.8660
O ×2 at 0.5826 0.7883 0.5530
O ×2 at 0.9175 0.2115 0.4470
O ×2 at 0.4219 0.9494 0.9332
O ×2 at 0.0792 0.0518 0.0656
O ×2 at 0.8424 0.5992 0.2455
O ×2 at 0.6579 0.4015 0.7536
O ×2 at 0.7292 0.9498 0.7458
O ×2 at 0.7712 0.0500 0.2539
O ×2 at 0.8832 0.7885 0.9358
O ×2 at 0.6160 0.2116 0.0640
O ×2 at 0.0529 0.9521 0.5627
O ×2 at 0.4477 0.0478 0.4377
O ×2 at 0.8113 0.8359 0.3566
O ×2 at 0.6890 0.1639 0.6435
O ×2 at 0.7323 0.7081 0.7448
O ×2 at 0.7677 0.2917 0.2552
Volume 327.5 Å³ per formula unit, formation energy -9728 kJ/mol